## Relaxed crystal structures (calculated, ±0.05 eV per atom)

### WNiP2
Space group P6_3/mmc (No. 194), 8 atoms in the conventional cell
Cell: a = 3.346 Å, c = 11.114 Å
Ni ×2 at 0.0000 0.0000 0.7500
P ×4 at 0.6667 0.3333 0.6381
W ×2 at 0.0000 0.0000 0.5000
Volume 53.9 Å³ per formula unit, formation energy -1.11 eV per formula unit

### WNiP
Space group P-62m (No. 189), 9 atoms in the conventional cell
Cell: a = 5.807 Å, c = 3.760 Å
Ni ×3 at 0.7470 0.0000 0.5000
P ×2 at 0.3333 0.6667 0.5000
P ×1 at 0.0000 0.0000 0.0000
W ×3 at 0.4138 0.0000 0.0000
Volume 36.6 Å³ per formula unit, formation energy -1.13 eV per formula unit
Same arrangement of atoms: YbMnGe, MgHoTl, MgYTl, MgErIn

### WNi4P16
Space group C2/c (No. 15), 84 atoms in the conventional cell
Cell: a = 19.613 Å, b = 5.668 Å, c = 11.076 Å, β = 100.96 °
Ni ×8 at 0.7495 0.9459 0.6288
Ni ×8 at 0.6061 0.5959 0.0747
P ×8 at 0.5043 0.2382 0.6073
P ×8 at 0.8788 0.5061 0.6600
P ×8 at 0.8586 0.8715 0.7183
P ×8 at 0.5622 0.4497 0.3681
P ×8 at 0.5626 0.2213 0.0810
P ×8 at 0.6416 0.9635 0.0437
P ×8 at 0.7130 0.4352 0.0538
P ×8 at 0.7204 0.1620 0.3120
W ×4 at 0.5000 0.8940 0.7500
Volume 302.2 Å³ per formula unit, formation energy -6.73 eV per formula unit


## Relaxed crystal structure (±0.05 eV/atom)

W2NiP3
Space group C2/m (No. 12), 24 atoms in the conventional cell
Cell: a = 12.580 Å, b = 3.256 Å, c = 8.463 Å, β = 105.17 °
Ni ×2 at 0.5000 0.5000 0.0000
Ni ×2 at 0.5000 0.0000 0.5000
P ×4 at 0.6259 0.0000 0.0647
P ×4 at 0.8193 0.5000 0.3443
P ×4 at 0.9804 0.0000 0.6920
W ×4 at 0.6744 0.5000 0.8752
W ×4 at 0.8228 0.5000 0.6315
Volume 83.7 Å³ per formula unit, formation energy -0.422 eV/atom